Relaxed crystal structures (calculated, ±5 kJ/mol per atom)

HoCO4
Space group P-6 (No. 174), 108 atoms in the conventional cell
Cell: a = 11.986 Å, c = 9.405 Å
Ho ×6 at 0.2317 0.1187 0.7597
Ho ×6 at 0.5640 0.7841 0.7432
Ho ×6 at 0.5467 0.1020 0.7439
C ×3 at 0.5097 0.6474 0.0000
C ×3 at 0.1095 0.2051 0.0000
C ×3 at 0.4701 0.1634 0.0000
C ×3 at 0.4269 0.8724 0.5000
C ×3 at 0.7734 0.2342 0.5000
C ×3 at 0.1796 0.1998 0.5000
O ×3 at 0.5144 0.7574 0.0000
O ×6 at 0.5095 0.5976 0.8802
O ×3 at 0.1701 0.1419 0.0000
O ×6 at 0.1560 0.9200 0.8814
O ×3 at 0.5743 0.1579 0.0000
O ×6 at 0.4196 0.1636 0.8810
O ×3 at 0.5013 0.6963 0.5000
O ×6 at 0.4883 0.9062 0.6180
O ×3 at 0.5201 0.1619 0.5000
O ×6 at 0.7419 0.1734 0.6186
O ×3 at 0.1829 0.0942 0.5000
O ×6 at 0.1794 0.2503 0.6190
O ×2 at 0.0000 0.0000 0.7458
O ×2 at 0.3333 0.6667 0.7507
O ×2 at 0.6667 0.3333 0.7528
O ×6 at 0.6736 0.6751 0.6856
O ×6 at 0.6599 0.0004 0.8135
Volume 65.0 Å³ per formula unit, formation energy -1344 kJ/mol
Same arrangement of atoms: DyCO4, SmCO4, ErCO4, GdCO4

Sc2TeSe2O10
Space group P2_1/c (No. 14), 60 atoms in the conventional cell
Cell: a = 6.506 Å, b = 10.981 Å, c = 12.347 Å, β = 101.05 °
Sc ×4 at 0.8051 0.8465 0.0905
Sc ×4 at 0.2483 0.6971 0.0291
Te ×4 at 0.3283 0.9767 0.1734
Se ×4 at 0.7002 0.6086 0.9565
Se ×4 at 0.1250 0.6517 0.2802
O ×4 at 0.1481 0.8540 0.0990
O ×4 at 0.3143 0.0796 0.0552
O ×4 at 0.5657 0.8886 0.1647
O ×4 at 0.5743 0.6903 0.0421
O ×4 at 0.9207 0.6940 0.9923
O ×4 at 0.7574 0.4810 0.0299
O ×4 at 0.2652 0.6165 0.1874
O ×4 at 0.9054 0.7191 0.2293
O ×4 at 0.2685 0.7407 0.3700
O ×4 at 0.0689 0.5261 0.3389
Volume 216.4 Å³ per formula unit, formation energy -2905 kJ/mol

CoSn
Space group P6/mmm (No. 191), 6 atoms in the conventional cell
Cell: a = 5.247 Å, c = 4.208 Å
Co ×3 at 0.0000 0.5000 0.0000
Sn ×2 at 0.6667 0.3333 0.5000
Sn ×1 at 0.0000 0.0000 0.0000
Volume 33.4 Å³ per formula unit, formation energy -29 kJ/mol
Same arrangement of atoms: RhPb, NiIn, FeGe, FeSn

Mg2MnAl3S8
Space group C2/m (No. 12), 28 atoms in the conventional cell
Cell: a = 12.538 Å, b = 7.084 Å, c = 7.095 Å, β = 123.71 °
Mg ×4 at 0.8761 0.0000 0.1214
Mn ×2 at 0.0000 0.5000 0.0000
Al ×2 at 0.5000 0.0000 0.5000
Al ×4 at 0.7500 0.2500 0.5000
S ×4 at 0.7505 0.0000 0.2781
S ×8 at 0.9846 0.7269 0.7372
S ×4 at 0.7668 0.5000 0.2856
Volume 262.1 Å³ per formula unit, formation energy -1819 kJ/mol

Na7ZnSc3P6O24
Space group P1 (No. 1), 123 atoms in the conventional cell
Cell: a = 8.944 Å, b = 8.946 Å, c = 21.606 Å, α = 89.50 °, β = 89.47 °, γ = 60.14 °
Na: neighbours 6 to 8 O at 2.30–3.04 Å
Sc: neighbours 6 O at 1.99–2.17 Å
Zn: neighbours 6 O at 2.01–2.29 Å
P: neighbours 4 O at 1.52–1.55 Å
O: neighbours 1 P at 1.52–1.55 Å, 0 to 1 Zn at 2.01–2.29 Å, 1 to 3 Na at 2.30–3.04 Å, 0 to 1 Sc at 1.99–2.17 Å
Volume 499.7 Å³ per formula unit, formation energy -11299 kJ/mol

CsMg14W
Space group P-6m2 (No. 187), 16 atoms in the conventional cell
Cell: a = 6.443 Å, c = 10.601 Å
Cs ×1 at 0.0000 0.0000 0.0000
Mg ×3 at 0.0110 0.5055 0.0000
Mg ×3 at 0.9884 0.4942 0.5000
Mg ×6 at 0.1643 0.8357 0.2830
Mg ×2 at 0.6667 0.3333 0.2350
W ×1 at 0.0000 0.0000 0.5000
Volume 381.2 Å³ per formula unit, formation energy 518 kJ/mol
Same arrangement of atoms: CsMg14Cd

Mg30Ag19Al24
Space group Pm-3 (No. 200), 146 atoms in the conventional cell
Cell: a = 13.993 Å
Mg ×24 at 0.3076 0.8801 0.1875
Mg ×12 at 0.8915 0.0000 0.1771
Mg ×12 at 0.3243 0.3884 0.5000
Mg ×6 at 0.0000 0.3825 0.0000
Mg ×6 at 0.5000 0.5000 0.1161
Al ×24 at 0.6054 0.6771 0.8062
Al ×12 at 0.6658 0.5956 0.0000
Al ×12 at 0.5000 0.8304 0.0974
Ag ×6 at 0.5000 0.0000 0.8336
Ag ×12 at 0.0000 0.3341 0.7866
Ag ×12 at 0.5000 0.8351 0.2874
Ag ×6 at 0.5000 0.3330 0.0000
Ag ×1 at 0.5000 0.5000 0.5000
Ag ×1 at 0.0000 0.0000 0.0000
Volume 1369.9 Å³ per formula unit, formation energy -199 kJ/mol

CsRbAu2
Space group Fm-3m (No. 225), 16 atoms in the conventional cell
Cell: a = 8.292 Å
Cs ×4 at 0.0000 0.5000 0.0000
Rb ×4 at 0.0000 0.5000 0.5000
Au ×8 at 0.7500 0.2500 0.2500
Volume 142.5 Å³ per formula unit, formation energy -58 kJ/mol